Relaxed crystal structures (calculated, ±0.05 eV/atom)

### C3H9IN6O
Space group P-1 (No. 2), 40 atoms in the conventional cell
Cell: a = 6.369 Å, b = 6.726 Å, c = 11.120 Å, α = 107.00 °, β = 95.59 °, γ = 108.06 °
H ×2 at 0.6168 0.7356 0.1280; neighbours 1 N at 1.01 Å
H ×2 at 0.1524 0.0362 0.3675; neighbours 1 N at 1.01 Å
H ×2 at 0.6706 0.0754 0.7135; neighbours 1 N at 1.01 Å
H ×2 at 0.7332 0.1493 0.4215; neighbours 1 O at 0.97 Å
H ×2 at 0.4967 0.9024 0.0739; neighbours 1 N at 1.02 Å
H ×2 at 0.1725 0.5336 0.7768; neighbours 1 N at 1.01 Å
H ×2 at 0.1118 0.4706 0.9145; neighbours 1 N at 1.02 Å
H ×2 at 0.2295 0.6028 0.5578; neighbours 1 O at 0.97 Å
H ×2 at 0.0205 0.7560 0.7076; neighbours 1 N at 1.03 Å
C ×2 at 0.2913 0.2060 0.0323; neighbours 3 N at 1.32–1.35 Å
C ×2 at 0.0449 0.3362 0.1341; neighbours 3 N at 1.32–1.36 Å
C ×2 at 0.2061 0.1106 0.2057; neighbours 3 N at 1.32–1.36 Å
I ×2 at 0.4010 0.2896 0.6340
N ×2 at 0.3210 0.0955 0.1126; neighbours 2 C at 1.32–1.35 Å
N ×2 at 0.2178 0.0042 0.2878; neighbours 2 H at 1.01 Å, 1 C at 1.32 Å
N ×2 at 0.0924 0.5507 0.8514; neighbours 2 H at 1.01 Å, 1 C at 1.32 Å
N ×2 at 0.1547 0.3253 0.0384; neighbours 2 C at 1.33–1.35 Å
N ×2 at 0.5941 0.8058 0.0611; neighbours 2 H at 1.01 Å, 1 C at 1.32 Å
N ×2 at 0.0670 0.2297 0.2186; neighbours 1 H at 1.03 Å, 2 C at 1.36 Å
O ×2 at 0.1691 0.7185 0.5903; neighbours 2 H at 0.97 Å
Volume 211.9 Å³ per formula unit, formation energy −0.313 eV/atom

---

### Na7Mg2Ta2Si3P3O24
Space group P1 (No. 1), 123 atoms in the conventional cell
Cell: a = 8.885 Å, b = 8.897 Å, c = 22.119 Å, α = 89.96 °, β = 89.85 °, γ = 60.06 °
Na: neighbours 6 to 8 O at 2.22–3.05 Å
Mg: neighbours 6 O at 1.94–2.26 Å
Ta: neighbours 6 O at 1.87–2.13 Å
Si: neighbours 4 O at 1.56–1.72 Å
P: neighbours 4 O at 1.48–1.59 Å
O: neighbours 0 to 1 Si at 1.56–1.72 Å, 0 to 1 Ta at 1.87–2.13 Å, 0 to 3 Na at 2.22–3.05 Å, 0 to 1 P at 1.48–1.59 Å, 0 to 1 Mg at 1.94–2.26 Å
Volume 505.1 Å³ per formula unit, formation energy −2.799 eV/atom

---

### Tl2PbZrSe4
Space group C2/c (No. 15), 32 atoms in the conventional cell
Cell: a = 15.764 Å, b = 8.441 Å, c = 7.003 Å, β = 109.00 °
Zr ×4 at 0.0000 0.1241 0.7500; neighbours 6 Se at 2.66–2.75 Å
Tl ×8 at 0.7513 0.3732 0.7680; neighbours 6 Se at 3.12–3.35 Å
Pb ×4 at 0.5000 0.1233 0.7500; neighbours 6 Se at 3.02 Å
Se ×8 at 0.8993 0.1045 0.9969; neighbours 2 Zr at 2.71–2.75 Å, 1 Pb at 3.02 Å, 3 Tl at 3.17–3.31 Å
Se ×8 at 0.8906 0.3452 0.5320; neighbours 1 Zr at 2.66 Å, 2 Pb at 3.02 Å, 3 Tl at 3.12–3.35 Å
Volume 220.3 Å³ per formula unit, formation energy −0.869 eV/atom

---

### MgNi3P3O13
Space group P2_1/m (No. 11), 40 atoms in the conventional cell
Cell: a = 7.274 Å, b = 5.981 Å, c = 9.851 Å, β = 100.84 °
Mg ×2 at 0.6517 0.2500 0.1862; neighbours 7 O at 2.07–2.41 Å
Ni ×2 at 0.3577 0.7500 0.2032; neighbours 6 O at 1.85–2.21 Å
Ni ×2 at 0.7623 0.7500 0.4279; neighbours 5 O at 1.83–1.95 Å
Ni ×2 at 0.0000 0.0000 0.0000; neighbours 6 O at 1.93–1.98 Å
P ×2 at 0.2107 0.7500 0.4880; neighbours 4 O at 1.51–1.56 Å
P ×2 at 0.7416 0.7500 0.7581; neighbours 4 O at 1.49–1.54 Å
P ×2 at 0.3187 0.2500 0.8944; neighbours 4 O at 1.51–1.56 Å
O ×2 at 0.3727 0.2500 0.7488; neighbours 1 P at 1.56 Å, 2 Ni at 1.83–1.93 Å
O ×4 at 0.7524 0.0581 0.4024; neighbours 1 P at 1.56 Å, 1 Ni at 1.86 Å, 1 Mg at 2.41 Å
O ×2 at 0.8003 0.7500 0.6207; neighbours 1 P at 1.49 Å, 1 Ni at 1.87 Å
O ×4 at 0.2101 0.0332 0.9024; neighbours 1 P at 1.53 Å, 1 Ni at 1.96 Å, 1 Mg at 2.23 Å
O ×2 at 0.6380 0.2500 0.5989; neighbours 1 P at 1.52 Å, 1 Ni at 1.94 Å
O ×2 at 0.8869 0.2500 0.8924; neighbours 3 Ni at 1.85–1.93 Å
O ×2 at 0.0193 0.7500 0.3974; neighbours 1 P at 1.51 Å, 1 Ni at 1.95 Å
O ×4 at 0.6139 0.5583 0.7888; neighbours 1 P at 1.54 Å, 1 Ni at 1.86 Å, 1 Mg at 2.30 Å
O ×2 at 0.5130 0.2500 0.9829; neighbours 1 P at 1.51 Å, 1 Mg at 2.07 Å, 1 Ni at 2.21 Å
O ×2 at 0.0792 0.2500 0.1299; neighbours 1 P at 1.54 Å, 2 Ni at 1.98 Å
Volume 210.5 Å³ per formula unit, formation energy −1.947 eV/atom

---

### BaSe2O5
Space group P2_1/c (No. 14), 32 atoms in the conventional cell
Cell: a = 4.528 Å, b = 11.633 Å, c = 9.697 Å, β = 92.49 °
Ba ×4 at 0.7458 0.6687 0.4624; neighbours 10 O at 2.71–3.38 Å
Se ×4 at 0.3145 0.6067 0.7572; neighbours 3 O at 1.66–1.86 Å
Se ×4 at 0.2333 0.5793 0.1440; neighbours 3 O at 1.66–1.82 Å
O ×4 at 0.2579 0.5594 0.5960; neighbours 1 Se at 1.67 Å, 3 Ba at 2.71–2.90 Å
O ×4 at 0.6586 0.6571 0.7589; neighbours 1 Se at 1.66 Å, 2 Ba at 2.84–2.92 Å
O ×4 at 0.6186 0.5339 0.1563; neighbours 2 Se at 1.82–1.86 Å, 1 Ba at 3.38 Å
O ×4 at 0.2141 0.8628 0.7997; neighbours 1 Se at 1.66 Å, 2 Ba at 2.72–2.84 Å
O ×4 at 0.2688 0.8094 0.5389; neighbours 1 Se at 1.66 Å, 2 Ba at 2.83–2.95 Å
Volume 127.6 Å³ per formula unit, formation energy −1.700 eV/atom

---

### MnH2CPO6
Space group C2/m (No. 12), 44 atoms in the conventional cell
Cell: a = 5.969 Å, b = 14.955 Å, c = 5.506 Å, β = 112.19 °
Mn ×4 at 0.5000 0.6923 0.5000; neighbours 6 O at 2.14–2.25 Å
P ×4 at 0.5000 0.8291 0.0000; neighbours 4 O at 1.51–1.56 Å
H ×8 at 0.2802 0.9050 0.1765; neighbours 1 O at 0.99 Å
C ×4 at 0.1042 0.0000 0.4494; neighbours 2 O at 1.25 Å, 1 C at 1.54 Å
O ×8 at 0.1803 0.9252 0.4131; neighbours 1 C at 1.25 Å, 1 Mn at 2.21 Å
O ×8 at 0.3883 0.7758 0.7495; neighbours 1 P at 1.51 Å, 2 Mn at 2.14–2.25 Å
O ×8 at 0.2907 0.8902 0.0061; neighbours 1 H at 0.99 Å, 1 P at 1.56 Å
Volume 113.8 Å³ per formula unit, formation energy −1.840 eV/atom

---

### SrLaMnTiO6
Space group Pc (No. 7), 20 atoms in the conventional cell
Cell: a = 5.429 Å, b = 5.414 Å, c = 9.696 Å, β = 123.56 °
Sr ×2 at 0.2561 0.2351 0.2506; neighbours 12 O at 2.48–3.12 Å
La ×2 at 0.7414 0.2712 0.7484; neighbours 12 O at 2.39–3.21 Å
Ti ×2 at 0.0001 0.7512 0.9993; neighbours 6 O at 1.91–1.96 Å
Mn ×2 at 0.5010 0.7511 0.4997; neighbours 6 O at 1.92–2.17 Å
O ×2 at 0.7430 0.9698 0.4675; neighbours 1 Mn at 1.92 Å, 1 Ti at 1.96 Å, 2 La at 2.49–3.18 Å, 2 Sr at 2.71–2.84 Å
O ×2 at 0.6994 0.5174 0.9717; neighbours 1 Mn at 1.92 Å, 1 Ti at 1.96 Å, 2 Sr at 2.55–3.12 Å, 2 La at 2.66–2.81 Å
O ×2 at 0.8153 0.7416 0.7655; neighbours 1 Ti at 1.91 Å, 1 Mn at 2.17 Å, 2 Sr at 2.48–2.96 Å, 2 La at 2.57–2.89 Å
O ×2 at 0.3122 0.0256 0.5324; neighbours 1 Mn at 1.93 Å, 1 Ti at 1.96 Å, 2 La at 2.49–3.21 Å, 2 Sr at 2.70–2.81 Å
O ×2 at 0.2632 0.4777 0.0299; neighbours 1 Mn at 1.92 Å, 1 Ti at 1.96 Å, 2 Sr at 2.53–3.10 Å, 2 La at 2.65–2.86 Å
O ×2 at 0.1682 0.7543 0.2351; neighbours 1 Ti at 1.94 Å, 1 Mn at 2.17 Å, 2 La at 2.39–3.05 Å, 2 Sr at 2.64–2.84 Å
Volume 118.8 Å³ per formula unit, formation energy −3.221 eV/atom

---

### Ca2Os3B5
Space group C2 (No. 5), 20 atoms in the conventional cell
Cell: a = 10.372 Å, b = 4.066 Å, c = 7.980 Å, β = 124.45 °
Ca ×4 at 0.8411 0.7710 0.7393; neighbours 7 B at 2.69–3.14 Å, 7 Os at 3.07–3.45 Å, 5 Ca at 3.56–4.07 Å
B ×2 at 0.0000 0.2679 0.0000; neighbours 2 Os at 1.95 Å, 4 Ca at 2.69–2.71 Å
B ×4 at 0.9730 0.4931 0.3808; neighbours 2 B at 1.65–1.73 Å, 3 Os at 2.10–2.21 Å, 2 Ca at 2.83–2.97 Å
B ×4 at 0.1464 0.7712 0.8105; neighbours 1 B at 1.73 Å, 4 Os at 2.12–2.25 Å, 3 Ca at 2.88–3.14 Å
Os ×2 at 0.5000 0.4878 0.5000; neighbours 6 B at 2.17–2.23 Å, 2 Os at 2.89 Å, 4 Ca at 3.14–3.27 Å
Os ×4 at 0.1343 0.2536 0.9017; neighbours 5 B at 1.95–2.25 Å, 3 Os at 2.85–2.89 Å, 5 Ca at 3.07–3.45 Å
Volume 138.8 Å³ per formula unit, formation energy −0.278 eV/atom